## Relaxed crystal structures (computed, machine-learned potential, ±0.04 eV/atom)

### Nd5Ti5O17
Space group P2_1/c (No. 14), 108 atoms in the conventional cell
Cell: a = 7.692 Å, b = 5.437 Å, c = 31.330 Å, β = 97.09 °
Nd ×4 at 0.7094 0.4938 0.9171; neighbours 10 O at 2.30–3.05 Å
Nd ×4 at 0.7991 0.4977 0.0959; neighbours 12 O at 2.36–3.33 Å
Nd ×4 at 0.7540 0.4939 0.5067; neighbours 12 O at 2.35–3.27 Å
Nd ×4 at 0.8561 0.4669 0.7031; neighbours 10 O at 2.38–3.26 Å
Nd ×4 at 0.6420 0.9038 0.7808; neighbours 7 O at 2.30–2.44 Å
Ti ×4 at 0.5476 0.4892 0.5929; neighbours 6 O at 1.83–2.16 Å
Ti ×4 at 0.9545 0.9905 0.9063; neighbours 6 O at 1.82–2.18 Å
Ti ×2 at 0.0000 0.0000 0.5000; neighbours 6 O at 1.96–2.03 Å
Ti ×4 at 0.0933 0.9605 0.6785; neighbours 6 O at 1.76–2.25 Å
Ti ×4 at 0.5819 0.9680 0.6765; neighbours 6 O at 1.84–2.19 Å
Ti ×2 at 0.5000 0.0000 0.5000; neighbours 6 O at 1.97–2.02 Å
O ×4 at 0.5212 0.2066 0.9644; neighbours 2 Ti at 1.97–2.16 Å, 4 Nd at 2.36–3.33 Å
O ×4 at 0.8360 0.8998 0.6710; neighbours 2 Ti at 1.99–2.02 Å, 3 Nd at 2.40–3.24 Å
O ×4 at 0.6292 0.2916 0.6382; neighbours 2 Ti at 1.83–2.19 Å, 2 Nd at 2.52–2.69 Å
O ×4 at 0.7485 0.9247 0.4974; neighbours 2 Ti at 1.97 Å, 4 Nd at 2.36–3.11 Å
O ×4 at 0.9037 0.6723 0.7738; neighbours 1 Ti at 1.88 Å, 3 Nd at 2.41–2.48 Å
O ×4 at 0.9904 0.7953 0.8608; neighbours 2 Ti at 1.82–2.25 Å, 2 Nd at 2.54–2.62 Å
O ×4 at 0.7051 0.9343 0.9100; neighbours 2 Ti at 1.96 Å, 3 Nd at 2.41–3.05 Å
O ×4 at 0.5837 0.6982 0.7118; neighbours 1 Ti at 1.84 Å, 3 Nd at 2.39–2.49 Å
O ×4 at 0.6308 0.1866 0.7215; neighbours 1 Ti at 1.85 Å, 3 Nd at 2.40–2.43 Å
O ×4 at 0.6654 0.5572 0.8307; neighbours 2 Ti at 1.95–1.98 Å, 2 Nd at 2.44–2.71 Å
O ×4 at 0.0805 0.8128 0.6187; neighbours 2 Ti at 1.92–2.03 Å, 2 Nd at 2.30–2.42 Å
O ×4 at 0.5378 0.8091 0.6192; neighbours 2 Ti at 1.93–1.99 Å, 2 Nd at 2.32–2.46 Å
O ×4 at 0.0095 0.7153 0.9475; neighbours 2 Ti at 1.99–2.03 Å, 4 Nd at 2.42–3.27 Å
O ×4 at 0.0566 0.7068 0.5355; neighbours 2 Ti at 1.96–2.18 Å, 4 Nd at 2.35–3.32 Å
O ×4 at 0.5622 0.2148 0.5521; neighbours 2 Ti at 1.98–2.02 Å, 4 Nd at 2.43–3.27 Å
O ×4 at 0.1290 0.6764 0.7054; neighbours 1 Ti at 1.76 Å, 3 Nd at 2.30–3.26 Å
O ×4 at 0.7907 0.5755 0.5812; neighbours 2 Ti at 2.00 Å, 3 Nd at 2.36–3.15 Å
Volume 325.0 Å³ per formula unit, formation energy -3.606 eV/atom

### Nd2Ti2O7
Space group P2_1 (No. 4), 44 atoms in the conventional cell
Cell: a = 7.639 Å, b = 5.438 Å, c = 12.958 Å, β = 98.54 °
Nd ×2 at 0.7714 0.2545 0.5916; neighbours 10 O at 2.30–3.03 Å
Nd ×2 at 0.2811 0.2448 0.6199; neighbours 12 O at 2.34–3.22 Å
Nd ×2 at 0.8549 0.8448 0.9257; neighbours 7 O at 2.30–2.43 Å
Nd ×2 at 0.3511 0.7801 0.8857; neighbours 10 O at 2.37–3.28 Å
Ti ×2 at 0.5278 0.7573 0.6211; neighbours 6 O at 1.81–2.24 Å
Ti ×2 at 0.0315 0.7586 0.6190; neighbours 6 O at 1.81–2.21 Å
Ti ×2 at 0.5849 0.2870 0.8255; neighbours 6 O at 1.76–2.25 Å
Ti ×2 at 0.0747 0.2799 0.8208; neighbours 6 O at 1.84–2.19 Å
O ×2 at 0.9582 0.5253 0.4799; neighbours 2 Ti at 1.94–2.21 Å, 4 Nd at 2.39–3.22 Å
O ×2 at 0.5312 0.5243 0.4785; neighbours 2 Ti at 1.95–2.24 Å, 4 Nd at 2.38–3.22 Å
O ×2 at 0.7772 0.8095 0.6090; neighbours 2 Ti at 1.95 Å, 3 Nd at 2.43–3.03 Å
O ×2 at 0.2725 0.6701 0.5901; neighbours 2 Ti at 1.99 Å, 3 Nd at 2.34–3.15 Å
O ×2 at 0.5660 0.4350 0.6810; neighbours 2 Ti at 1.92–2.02 Å, 2 Nd at 2.30–2.43 Å
O ×2 at 0.0236 0.4390 0.6824; neighbours 2 Ti at 1.93–1.98 Å, 2 Nd at 2.33–2.47 Å
O ×2 at 0.4978 0.9492 0.7313; neighbours 2 Ti at 1.81–2.25 Å, 2 Nd at 2.59–2.60 Å
O ×2 at 0.1172 0.9529 0.7286; neighbours 2 Ti at 1.81–2.19 Å, 2 Nd at 2.57–2.67 Å
O ×2 at 0.8260 0.1879 0.8040; neighbours 2 Ti at 1.95–1.98 Å, 2 Nd at 2.43–2.75 Å
O ×2 at 0.3270 0.3464 0.8067; neighbours 2 Ti at 1.98–2.00 Å, 3 Nd at 2.46–3.24 Å
O ×2 at 0.6247 0.5706 0.8908; neighbours 1 Ti at 1.76 Å, 3 Nd at 2.30–3.28 Å
O ×2 at 0.8712 0.5614 0.0696; neighbours 1 Ti at 1.85 Å, 3 Nd at 2.39–2.42 Å
O ×2 at 0.9206 0.0489 0.0930; neighbours 1 Ti at 1.84 Å, 3 Nd at 2.39–2.48 Å
O ×2 at 0.5926 0.0755 0.9419; neighbours 1 Ti at 1.89 Å, 3 Nd at 2.40–2.48 Å
Volume 133.1 Å³ per formula unit, formation energy -3.629 eV/atom

### TlNdW2O8
Space group Pbcn (No. 60), 48 atoms in the conventional cell
Cell: a = 5.210 Å, b = 18.522 Å, c = 8.051 Å
Nd ×4 at 0.0000 0.5103 0.2500; neighbours 8 O at 2.37–2.61 Å
Tl ×4 at 0.0000 0.2650 0.2500; neighbours 6 O at 2.75–3.01 Å
W ×8 at 0.0080 0.8983 0.0351; neighbours 6 O at 1.74–2.84 Å
O ×8 at 0.1133 0.8109 0.4657; neighbours 1 W at 1.74 Å, 2 Tl at 2.75–2.79 Å
O ×8 at 0.2851 0.6012 0.3604; neighbours 1 W at 1.77 Å, 1 Nd at 2.41 Å
O ×8 at 0.2527 0.5353 0.0088; neighbours 2 W at 1.85–2.84 Å, 2 Nd at 2.39–2.61 Å
O ×8 at 0.2326 0.9083 0.2088; neighbours 2 W at 1.83–2.42 Å, 1 Nd at 2.37 Å, 1 Tl at 3.01 Å
Volume 194.2 Å³ per formula unit, formation energy -2.464 eV/atom

### TlNdW2O8
Space group C2/c (No. 15), 48 atoms in the conventional cell
Cell: a = 10.749 Å, b = 10.625 Å, c = 7.564 Å, β = 130.48 °
Nd ×4 at 0.5000 0.2724 0.7500; neighbours 8 O at 2.35–2.69 Å
Tl ×4 at 0.5000 0.7078 0.7500; neighbours 8 O at 2.81–3.00 Å
W ×8 at 0.3064 0.0017 0.7669; neighbours 6 O at 1.78–2.29 Å
O ×8 at 0.3129 0.9292 0.5597; neighbours 2 W at 1.79–2.29 Å, 2 Tl at 2.81–2.95 Å
O ×8 at 0.7667 0.1577 0.8654; neighbours 1 W at 1.83 Å, 2 Nd at 2.41–2.69 Å
O ×8 at 0.5255 0.1060 0.9757; neighbours 2 W at 1.95–2.11 Å, 1 Nd at 2.35 Å, 1 Tl at 3.00 Å
O ×8 at 0.1297 0.9245 0.6880; neighbours 1 W at 1.78 Å, 1 Nd at 2.37 Å, 1 Tl at 2.98 Å
Volume 164.3 Å³ per formula unit, formation energy -2.508 eV/atom

### Nd3U2O10
Space group C2/m (No. 12), 30 atoms in the conventional cell
Cell: a = 11.938 Å, b = 5.410 Å, c = 8.427 Å, β = 133.47 °
Nd ×4 at 0.8991 0.5000 0.5973; neighbours 8 O at 2.38–2.41 Å
Nd ×2 at 0.0000 0.0000 0.0000; neighbours 8 O at 2.40–2.42 Å
U ×4 at 0.6974 0.5000 0.7964; neighbours 8 O at 2.15–2.38 Å
O ×4 at 0.5000 0.7273 0.5000; neighbours 2 U at 2.28 Å, 2 Nd at 2.38 Å
O ×8 at 0.1090 0.7517 0.8961; neighbours 2 U at 2.20–2.38 Å, 2 Nd at 2.41 Å
O ×8 at 0.2065 0.2622 0.2889; neighbours 1 U at 2.15 Å, 3 Nd at 2.40–2.41 Å
Volume 197.5 Å³ per formula unit, formation energy -3.747 eV/atom

### NdVO3
Space group Pm-3m (No. 221), 5 atoms in the conventional cell
Cell: a = 3.844 Å
Nd ×1 at 0.5000 0.5000 0.5000; neighbours 12 O at 2.72 Å
V ×1 at 0.0000 0.0000 0.0000; neighbours 6 O at 1.92 Å
O ×3 at 0.5000 0.0000 0.0000; neighbours 2 V at 1.92 Å, 4 Nd at 2.72 Å
Volume 56.8 Å³ per formula unit, formation energy -3.127 eV/atom
Same arrangement of atoms: SrReO3, KAuCl3, YbReO3, RbCdO3

### Nd2V2O7
Space group Fd-3m (No. 227), 88 atoms in the conventional cell, origin choice 2
Cell: a = 10.156 Å
Nd ×16 at 0.7500 0.2500 0.0000; neighbours 8 O at 2.20–2.52 Å
V ×16 at 0.5000 0.5000 0.0000; neighbours 6 O at 1.96 Å
O ×48 at 0.8264 0.6250 0.1250; neighbours 2 V at 1.96 Å, 2 Nd at 2.52 Å
O ×8 at 0.1250 0.1250 0.6250; neighbours 4 Nd at 2.20 Å
Volume 130.9 Å³ per formula unit, formation energy -3.132 eV/atom
Same arrangement of atoms: Ho2Ge2O7, Bi2Zr2O7, Y2Pt2O7, Y2Pt2Se7

### NdVO3
Space group P2_1/c (No. 14), 20 atoms in the conventional cell
Cell: a = 7.648 Å, b = 5.414 Å, c = 5.616 Å, β = 90.14 °
Nd ×4 at 0.7499 0.9868 0.0557; neighbours 10 O at 2.35–3.31 Å
V ×2 at 0.5000 0.5000 0.0000; neighbours 6 O at 1.98–2.04 Å
V ×2 at 0.0000 0.0000 0.5000; neighbours 6 O at 1.98–2.05 Å
O ×4 at 0.7500 0.0880 0.4751; neighbours 2 V at 1.98 Å, 4 Nd at 2.35–3.31 Å
O ×4 at 0.5466 0.6966 0.2930; neighbours 2 V at 1.99–2.04 Å, 3 Nd at 2.36–2.68 Å
O ×4 at 0.9542 0.7962 0.8021; neighbours 2 V at 1.98–2.05 Å, 3 Nd at 2.35–2.67 Å
Volume 58.1 Å³ per formula unit, formation energy -3.257 eV/atom